Crystal structures (calculated, ±0.7 kcal/mol per atom)

Cu3BiTe2ClO8
Space group Pnma (No. 62), 60 atoms in the conventional cell
Cell: a = 14.196 Å, b = 9.852 Å, c = 6.321 Å
Cu ×4 at 0.8603 0.2500 0.1881; neighbours 4 O at 1.97 Å, 1 Cl at 2.65 Å
Cu ×8 at 0.7387 0.5155 0.0208; neighbours 4 O at 1.94–1.97 Å
Bi ×4 at 0.8625 0.7500 0.7727; neighbours 8 O at 2.22–2.80 Å
Te ×8 at 0.5409 0.0631 0.7429; neighbours 3 O at 1.85–1.88 Å
Cl ×4 at 0.8217 0.2500 0.7781; neighbours 1 Cu at 2.65 Å
O ×8 at 0.3906 0.9508 0.0039; neighbours 1 Te at 1.88 Å, 1 Cu at 1.95 Å, 1 Bi at 2.67 Å
O ×8 at 0.7377 0.6140 0.7515; neighbours 3 Cu at 1.96 Å, 1 Bi at 2.22 Å
O ×8 at 0.6410 0.1053 0.5583; neighbours 1 Te at 1.88 Å, 1 Cu at 1.94 Å, 1 Bi at 2.30 Å
O ×8 at 0.9649 0.3818 0.1651; neighbours 1 Te at 1.85 Å, 1 Cu at 1.98 Å, 1 Bi at 2.80 Å
Volume 221.0 Å³ per formula unit, formation energy -363 kcal/mol

---

Rb2CuBiCl6
Space group Fm-3m (No. 225), 40 atoms in the conventional cell
Cell: a = 10.327 Å
Rb ×8 at 0.7500 0.7500 0.2500; neighbours 12 Cl at 3.65 Å
Cu ×4 at 0.5000 0.0000 0.5000; neighbours 6 Cl at 2.48 Å
Bi ×4 at 0.5000 0.5000 0.5000; neighbours 6 Cl at 2.68 Å
Cl ×24 at 0.7597 0.0000 0.0000; neighbours 1 Cu at 2.48 Å, 1 Bi at 2.68 Å, 4 Rb at 3.65 Å
Volume 275.3 Å³ per formula unit, formation energy -341 kcal/mol
Same arrangement of atoms: Cs2NaHoCl6, Cs2TlYI6, Rb2LiPrBr6, K2NaTbCl6

---

Cu3Bi2S4Cl
Space group P2_12_12_1 (No. 19), 40 atoms in the conventional cell
Cell: a = 4.025 Å, b = 10.240 Å, c = 20.558 Å
Cu ×4 at 0.0313 0.5238 0.7826; neighbours 4 S at 2.30–2.36 Å
Cu ×4 at 0.0965 0.1259 0.8733; neighbours 4 S at 2.22–2.88 Å
Cu ×4 at 0.6933 0.2336 0.7876; neighbours 2 S at 2.17 Å
Bi ×4 at 0.5093 0.8094 0.8817; neighbours 3 S at 2.57–2.68 Å, 2 Cl at 2.98–3.01 Å
Bi ×4 at 0.5887 0.3944 0.9481; neighbours 5 S at 2.61–3.10 Å, 1 Cl at 3.03 Å
S ×4 at 0.0074 0.3440 0.8542; neighbours 3 Cu at 2.18–2.36 Å, 2 Bi at 2.61–3.08 Å
S ×4 at 0.5296 0.6312 0.7938; neighbours 3 Cu at 2.17–2.31 Å, 1 Bi at 2.57 Å
S ×4 at 0.0095 0.9366 0.8232; neighbours 2 Cu at 2.22–2.36 Å, 2 Bi at 2.68 Å
S ×4 at 0.5105 0.1375 0.9534; neighbours 2 Cu at 2.35–2.88 Å, 3 Bi at 2.65–3.10 Å
Cl ×4 at 0.0049 0.6408 0.9493; neighbours 3 Bi at 2.98–3.03 Å
Volume 211.8 Å³ per formula unit, formation energy -97 kcal/mol

Crystal structures (±3 kJ/mol per atom)

DyBi2ClO4
Space group P4/mmm (No. 123), 8 atoms in the conventional cell
Cell: a = 3.842 Å, c = 8.823 Å
Dy ×1 at 0.5000 0.5000 0.0000
Bi ×2 at 0.0000 0.0000 0.7183
Cl ×1 at 0.5000 0.5000 0.5000
O ×4 at 0.5000 0.0000 0.1560
Volume 130.2 Å³ per formula unit, formation energy −1690 kJ/mol

---

EuBi2ClO4
Space group P4/mmm (No. 123), 8 atoms in the conventional cell
Cell: a = 3.863 Å, c = 8.882 Å
Eu ×1 at 0.5000 0.5000 0.0000
Bi ×2 at 0.0000 0.0000 0.7172
Cl ×1 at 0.5000 0.5000 0.5000
O ×4 at 0.5000 0.0000 0.1594
Volume 132.6 Å³ per formula unit, formation energy −1577 kJ/mol

---

Bi10Hf3Cl18
Space group P-1 (No. 2), 62 atoms in the conventional cell
Cell: a = 10.765 Å, b = 13.598 Å, c = 13.655 Å, α = 60.48 °, β = 89.98 °, γ = 89.80 °
Hf ×2 at 0.7574 0.3770 0.3408
Hf ×2 at 0.7573 0.8475 0.7803
Hf ×2 at 0.2490 0.7160 0.1127
Bi ×1 at 0.0000 0.5000 0.0000
Bi ×2 at 0.4125 0.1930 0.5108
Bi ×2 at 0.0893 0.1920 0.5158
Bi ×2 at 0.2533 0.9735 0.6253
Bi ×2 at 0.2537 0.3916 0.4944
Bi ×1 at 0.5000 0.5000 0.0000
Bi ×2 at 0.0945 0.0174 0.7922
Bi ×2 at 0.4133 0.0149 0.7903
Bi ×2 at 0.0625 0.2811 0.6899
Bi ×2 at 0.4486 0.2785 0.6873
Bi ×2 at 0.2571 0.1534 0.8785
Cl ×2 at 0.2617 0.3086 0.2567
Cl ×2 at 0.9192 0.3236 0.2514
Cl ×2 at 0.5978 0.2901 0.2846
Cl ×2 at 0.9216 0.9313 0.6329
Cl ×2 at 0.6007 0.9534 0.6298
Cl ×2 at 0.7834 0.1949 0.5117
Cl ×2 at 0.9202 0.4448 0.4238
Cl ×2 at 0.5938 0.4331 0.4332
Cl ×2 at 0.9140 0.7430 0.9240
Cl ×2 at 0.5940 0.7841 0.9184
Cl ×2 at 0.7876 0.0087 0.8080
Cl ×2 at 0.2539 0.7524 0.9217
Cl ×2 at 0.7589 0.3204 0.6931
Cl ×2 at 0.4163 0.5785 0.1677
Cl ×2 at 0.0906 0.5694 0.1641
Cl ×2 at 0.7442 0.5612 0.1758
Cl ×2 at 0.9197 0.1419 0.9372
Cl ×2 at 0.5998 0.1313 0.9310
Volume 869.7 Å³ per formula unit, formation energy −3809 kJ/mol

---

K2HgBiCl6
Space group Fm-3m (No. 225), 40 atoms in the conventional cell
Cell: a = 10.805 Å
K ×8 at 0.7500 0.2500 0.2500
Hg ×4 at 0.5000 0.5000 0.5000
Bi ×4 at 0.0000 0.0000 0.0000
Cl ×24 at 0.2500 0.0000 0.0000
Volume 315.4 Å³ per formula unit, formation energy −1252 kJ/mol

---

Rb2HgBiCl6
Space group Fm-3m (No. 225), 40 atoms in the conventional cell
Cell: a = 10.824 Å
Rb ×8 at 0.7500 0.2500 0.2500
Hg ×4 at 0.5000 0.0000 0.0000
Bi ×4 at 0.5000 0.5000 0.0000
Cl ×24 at 0.7500 0.5000 0.0000
Volume 317.0 Å³ per formula unit, formation energy −1309 kJ/mol

---

Hg4BiS2Cl5
Space group P2_1 (No. 4), 24 atoms in the conventional cell
Cell: a = 7.957 Å, b = 10.338 Å, c = 8.697 Å, β = 112.08 °
Hg ×2 at 0.9257 0.1782 0.3244
Hg ×2 at 0.9499 0.6721 0.3588
Hg ×2 at 0.4993 0.1808 0.9769
Hg ×2 at 0.8120 0.4337 0.0187
Bi ×2 at 0.5024 0.4326 0.5123
S ×2 at 0.8096 0.2021 0.0200
S ×2 at 0.1925 0.1627 0.9453
Cl ×2 at 0.8391 0.9274 0.6904
Cl ×2 at 0.8665 0.4326 0.7101
Cl ×2 at 0.3941 0.4591 0.7777
Cl ×2 at 0.5935 0.3861 0.2577
Cl ×2 at 0.4821 0.1863 0.5817
Volume 331.5 Å³ per formula unit, formation energy −765 kJ/mol

---

Hg4BiSe2Cl5
Space group P2_1/c (No. 14), 48 atoms in the conventional cell
Cell: a = 9.424 Å, b = 10.217 Å, c = 16.477 Å, β = 121.06 °
Hg ×4 at 0.3580 0.7468 0.4532
Hg ×4 at 0.6747 0.7491 0.5518
Hg ×4 at 0.0228 0.7376 0.5119
Hg ×4 at 0.0088 0.5093 0.8529
Bi ×4 at 0.5194 1.0000 0.7650
Se ×4 at 0.0424 0.7482 0.3680
Se ×4 at 0.9907 0.7348 0.1508
Cl ×4 at 0.6985 0.5028 0.6691
Cl ×4 at 0.2864 0.5071 0.8054
Cl ×4 at 0.7381 0.5500 0.9095
Cl ×4 at 0.7710 0.9714 0.9471
Cl ×4 at 0.4250 0.7452 0.6895
Volume 339.8 Å³ per formula unit, formation energy −782 kJ/mol

---

Hg3Bi2Te2Cl8
Space group C2/c (No. 15), 60 atoms in the conventional cell
Cell: a = 17.206 Å, b = 7.666 Å, c = 13.357 Å, β = 104.90 °
Hg ×4 at 0.2500 0.7500 0.0000
Hg ×8 at 0.2582 0.5174 0.7436
Bi ×8 at 0.0401 0.2333 0.9371
Te ×8 at 0.1634 0.7447 0.8044
Cl ×8 at 0.1047 0.5238 0.0365
Cl ×8 at 0.1045 0.2684 0.7754
Cl ×8 at 0.1763 0.1079 0.0250
Cl ×8 at 0.0004 0.1093 0.1130
Volume 425.6 Å³ per formula unit, formation energy −1152 kJ/mol